Crystal structures (calculated, ±5 kJ/mol per atom)

Mg7Cu
Space group P-6m2 (No. 187), 8 atoms in the conventional cell
Cell: a = 6.211 Å, c = 4.942 Å
Mg ×3 at 0.1662 0.3325 0.0000
Mg ×3 at 0.9875 0.4938 0.5000
Mg ×1 at 0.0000 0.0000 0.5000
Cu ×1 at 0.6667 0.3333 0.0000
Volume 165.1 Å³ per formula unit, formation energy 29 kJ/mol

Na3NiZrP3O12
Space group P1 (No. 1), 80 atoms in the conventional cell
Cell: a = 8.883 Å, b = 8.892 Å, c = 15.360 Å, α = 89.87 °, β = 73.44 °, γ = 60.04 °
Na: neighbours 6 to 8 O at 2.23–3.04 Å
Zr: neighbours 6 O at 2.00–2.13 Å
Ni: neighbours 6 O at 2.00–2.16 Å
P: neighbours 4 O at 1.48–1.58 Å
O: neighbours 1 P at 1.48–1.58 Å, 0 to 1 Zr at 2.00–2.13 Å, 0 to 3 Na at 2.23–3.04 Å, 0 to 1 Ni at 2.00–2.16 Å
Volume 248.3 Å³ per formula unit, formation energy -5104 kJ/mol

BrCl
Space group Cmc2_1 (No. 36), 8 atoms in the conventional cell
Cell: a = 6.318 Å, b = 4.626 Å, c = 8.061 Å
Br ×4 at 0.0000 0.9253 0.0176
Cl ×4 at 0.0000 0.6484 0.2322
Volume 58.9 Å³ per formula unit, formation energy -17 kJ/mol

Na3MnSiCO7
Space group P2_1/m (No. 11), 26 atoms in the conventional cell
Cell: a = 5.168 Å, b = 6.374 Å, c = 9.002 Å, β = 90.67 °
Na ×2 at 0.7209 0.2500 0.0929
Na ×4 at 0.2412 0.0049 0.2627
Mn ×2 at 0.7162 0.7500 0.3535
Si ×2 at 0.8109 0.2500 0.4268
C ×2 at 0.7799 0.7500 0.0556
O ×2 at 0.2598 0.2500 0.0847
O ×2 at 0.5797 0.7500 0.1423
O ×2 at 0.0066 0.7500 0.1122
O ×2 at 0.1257 0.2500 0.4578
O ×2 at 0.3395 0.7500 0.4194
O ×4 at 0.7480 0.0477 0.3201
Volume 148.3 Å³ per formula unit, formation energy -2874 kJ/mol

Si3As4
Space group P-43m (No. 215), 7 atoms in the conventional cell
Cell: a = 5.281 Å
Si ×3 at 0.0000 0.0000 0.5000
As ×4 at 0.7214 0.2786 0.2786
Volume 147.3 Å³ per formula unit, formation energy -32 kJ/mol

MgGa
Space group Cm (No. 8), 12 atoms in the conventional cell
Cell: a = 11.311 Å, b = 3.166 Å, c = 6.899 Å, β = 108.47 °
Mg ×2 at 0.9994 0.0000 0.9795
Mg ×2 at 0.6669 0.0000 0.3480
Mg ×2 at 0.7805 0.5000 0.0584
Ga ×2 at 0.6095 0.0000 0.7187
Ga ×2 at 0.8302 0.5000 0.6651
Ga ×2 at 0.9472 0.0000 0.3970
Volume 39.1 Å³ per formula unit, formation energy -10 kJ/mol

Polymorphs of MgCuO2 (±7 meV/atom)

a) P2_1/m, 38.5 Å³ per formula unit, energy above the lowest 11 meV/atom; a = 7.397 Å, b = 2.850 Å, c = 7.406 Å, β = 99.7 °
   Mg (0.686, 0.750, 0.566): 6 O at 2.03–2.18 Å
   Mg (0.952, 0.750, 0.323): 6 O at 2.03–2.17 Å
   Cu (0.411, 0.750, 0.792): 5 O at 1.96–2.33 Å
   Cu (0.810, 0.250, 0.940): 4 O at 1.95–2.00 Å
   O (0.470, 0.750, 0.326): 2 Cu at 1.96 Å, 3 Mg at 2.08–2.18 Å
   O (0.275, 0.250, 0.905): 4 Cu at 2.00 Å, 1 Mg at 2.17 Å
   O (0.171, 0.750, 0.545): 5 Mg at 2.03–2.10 Å, 1 Cu at 2.33 Å
   O (0.900, 0.750, 0.798): 2 Cu at 1.95 Å, 3 Mg at 2.09–2.13 Å

b) I4_1/amd, 37.4 Å³ per formula unit, energy above the lowest 20 meV/atom; a = 4.016 Å, c = 9.278 Å; origin choice 2
   Mg (0.500, 0.250, 0.125): 6 O at 2.01–2.18 Å
   Cu (0.500, 0.750, 0.375): 6 O at 2.01–2.45 Å
   O (0.500, 0.750, 0.110): 3 Mg at 2.01–2.18 Å, 3 Cu at 2.01–2.45 Å

c) P-1, 47.0 Å³ per formula unit, energy above the lowest 210 meV/atom; a = 2.843 Å, b = 8.252 Å, c = 8.269 Å, α = 92.1 °, β = 99.8 °, γ = 99.9 °
   Mg (0.923, 0.572, 0.277): 5 O at 1.96–2.06 Å
   Mg (0.289, 0.208, 0.370): 4 O at 1.93–1.95 Å
   Cu (0.315, 0.684, 0.946): 4 O at 1.87–2.07 Å
   Cu (0.101, 0.885, 0.317): 5 O at 1.96–2.19 Å
   O (0.094, 0.282, 0.906): 3 Cu at 1.87–2.19 Å, 1 Mg at 1.96 Å
   O (0.315, 0.949, 0.681): 2 Mg at 1.93 Å, 2 Cu at 1.96 Å
   O (0.692, 0.609, 0.773): 3 Mg at 1.95–2.06 Å, 2 Cu at 2.07 Å
   O (0.556, 0.718, 0.397): 3 Mg at 1.95–2.06 Å, 2 Cu at 2.09 Å

d) Cmme, 37.3 Å³ per formula unit, energy above the lowest 0 meV/atom; a = 6.043 Å, b = 8.124 Å, c = 3.040 Å
   Mg (0.000, 0.000, 0.000): 6 O at 2.05–2.14 Å
   Cu (0.250, 0.750, 0.500): 6 O at 1.94–2.36 Å
   O (0.500, 0.750, 0.098): 4 Cu at 1.94–2.36 Å, 2 Mg at 2.05 Å
   O (0.750, 0.000, 0.500): 2 Cu at 2.03 Å, 4 Mg at 2.14 Å